# Lowest-energy products of mixtures of solids, 0 K (calculated)

6 VCl5 + 5 W -> 6 VCl3 + 4 WCl2 + WCl4
Formation energies (kJ/mol): VCl5 -599.3; W 0.0; VCl3 -590.4; WCl2 -243.7; WCl4 -466.8.
ΔE = 6×(-590.4) + 4×(-243.7) + 1×(-466.8) − 6×(-599.3) − 5×(0.0) ≈ -1388 ± 80 kJ/mol

PdBr2 + RuBr3: no products of lower energy found


Pr2O3 + BeO: no products of lower energy found
3 PtI2 + 2 Rh ⟶ 3 Pt + 2 RhI3   -157 ± 20 kJ/mol
NbI5 + HfI4: no products of lower energy found
MnBr2 + NaBr: no products of lower energy found
SiSe2 + Gd2Se3: no products of lower energy found
Ge3N4 + 6 Mg ⟶ 3 Ge + 2 Mg3N2   -761 ± 110 kJ/mol
TiI4 + ScI3: no products of lower energy found
2 YbBr3 + 3 Ba ⟶ 2 Yb + 3 BaBr2   -740 ± 20 kJ/mol


NiI2 + RhI3: no products of lower energy found
PCl5 + PtCl2: no products of lower energy found
HfCl4 + Re: no products of lower energy found
Rh2O3 + Tm2O3 ⟶ 2 TmRhO3   -0.64 ± 0.17 eV
GeI4 + 2 Pb ⟶ Ge + 2 PbI2   -1.97 ± 0.14 eV
BeSe + Rh2Se3: no products of lower energy found
CrCl3 + AsCl3: no products of lower energy found
RuS2 + Ho2S3: no products of lower energy found


HgTe + MoTe2: no products of lower energy found
Lu2Se3 + PtSe2: no products of lower energy found
NiO + Eu ⟶ Ni + EuO   -359 ± 6 kJ/mol
2 PCl3 + 6 Hg ⟶ Hg2Cl2 + 2 Hg2PCl2   -170 ± 30 kJ/mol
Ag2Te + ZnTe: no products of lower energy found
FeS + Mn ⟶ Fe + MnS   -129 ± 10 kJ/mol